Relaxed crystal structure (calculated, ±0.03 eV/atom)

HfGeS
Space group P4/nmm (No. 129), 6 atoms in the conventional cell, origin choice 2
Cell: a = 3.604 Å, c = 7.904 Å
Hf ×2 at 0.2500 0.2500 0.7249; neighbours 5 S at 2.68–2.72 Å, 4 Ge at 2.82 Å
Ge ×2 at 0.7500 0.2500 0.0000; neighbours 4 Ge at 2.55 Å, 4 Hf at 2.82 Å
S ×2 at 0.2500 0.2500 0.3806; neighbours 5 Hf at 2.68–2.72 Å
Volume 51.3 Å³ per formula unit, formation energy -1.246 eV/atom
Same arrangement of atoms: NdSbSe, UGeS